Crystal structure (calculated, ±1.2 kcal/mol per atom)

TcRuSi2
Space group P4/mmm (No. 123), 4 atoms in the conventional cell
Cell: a = 4.141 Å, c = 2.924 Å
Si ×2; neighbours 4 Ru at 2.53 Å, 4 Tc at 2.53 Å
Tc ×1; neighbours 8 Si at 2.53 Å, 2 Tc at 2.92 Å, 4 Ru at 2.93 Å
Ru ×1; neighbours 8 Si at 2.53 Å, 2 Ru at 2.92 Å, 4 Tc at 2.93 Å
Volume 50.1 Å³ per formula unit, formation energy -47 kcal/mol
Same arrangement of atoms: BaSrCd2, Li2BaSr, BaCaCd2